## SrI2 with iodides of the alkali metals (calculated, ±4 kJ/mol)

element  reaction             energy per formula unit of product (kJ/mol)
K        KI + SrI2 = KSrI3    -1
Rb       RbI + SrI2 = RbSrI3  -8
Cs       CsI + SrI2 = CsSrI3  -11

* * *

## CuO with oxides of the pnictogens (±11 kJ/mol)

{"element": "As", "reaction": "As2O3 + CuO → CuAs2O4", "energy per formula unit of product (kJ/mol)": "-18", "change in volume (%)": "-2.2"}
{"element": "Sb", "reaction": "Sb2O3 + CuO → CuSb2O4", "energy per formula unit of product (kJ/mol)": "-4", "change in volume (%)": "3.8"}
{"element": "Bi", "reaction": "Bi2O3 + CuO → CuBi2O4", "energy per formula unit of product (kJ/mol)": "-23", "change in volume (%)": "1.1"}

* * *

## Dy2O3 with oxides of group 14 (±13 kJ/mol)

element: C, Si, Ge
reaction: CO2 + Dy2O3 → Dy2CO5, SiO2 + Dy2O3 → Dy2SiO5, GeO2 + Dy2O3 → Dy2GeO5
reaction energy per formula unit formed (kJ/mol): -100, -81, -63
change in volume (%): -16.8, -4.1, 10.7